## Relaxed crystal structures (computed, from a machine-learned potential, ±0.05 eV per atom)

Y5Pd2Sb
Space group I4/mcm (No. 140), 32 atoms in the conventional cell
Cell: a = 7.680 Å, c = 13.587 Å
Y ×4 at 0.5000 0.5000 0.0000
Y ×16 at 0.6563 0.1563 0.1439
Sb ×4 at 0.5000 0.5000 0.2500
Pd ×8 at 0.1360 0.6360 0.0000
Volume 200.4 Å³ per formula unit, formation energy -6.71 eV per formula unit
Same arrangement of atoms: Ho5Pt2Sb, Y5Pt2Bi, Tb5Au2Sb, Dy5Pd2Sb

YPd2Sb
Space group Fm-3m (No. 225), 16 atoms in the conventional cell
Cell: a = 6.692 Å
Y ×4 at 0.0000 0.0000 0.5000
Sb ×4 at 0.0000 0.0000 0.0000
Pd ×8 at 0.2500 0.7500 0.2500
Volume 74.9 Å³ per formula unit, formation energy -3.90 eV per formula unit
Same arrangement of atoms: DyLuIr2, LuRh2Zn

YPd2Sb
Space group P4/mmm (No. 123), 4 atoms in the conventional cell
Cell: a = 3.585 Å, c = 6.091 Å
Y ×1 at 0.0000 0.0000 0.5000
Sb ×1 at 0.0000 0.0000 0.0000
Pd ×2 at 0.5000 0.5000 0.2468
Volume 78.3 Å³ per formula unit, formation energy -2.97 eV per formula unit

YbPdSb
Space group F-43m (No. 216), 12 atoms in the conventional cell
Cell: a = 6.705 Å
Yb ×4 at 0.7500 0.7500 0.2500
Sb ×4 at 0.0000 0.5000 0.5000
Pd ×4 at 0.5000 0.0000 0.0000
Volume 75.3 Å³ per formula unit, formation energy -0.80 eV per formula unit
Same arrangement of atoms: LiAlSi, MnNiGe, CrFeTe, TiFeSn

YbPdSb
Space group F-43m (No. 216), 12 atoms in the conventional cell
Cell: a = 6.456 Å
Yb ×4 at 0.2500 0.7500 0.2500
Sb ×4 at 0.2500 0.2500 0.2500
Pd ×4 at 0.5000 0.0000 0.0000
Volume 67.3 Å³ per formula unit, formation energy -3.07 eV per formula unit
Same arrangement of atoms: TbAuPb, NaBaSn, PrNiBi, LuPdBi

YbPd2Sb
Space group Fm-3m (No. 225), 16 atoms in the conventional cell
Cell: a = 6.648 Å
Yb ×4 at 0.0000 0.5000 0.5000
Sb ×4 at 0.5000 0.0000 0.0000
Pd ×8 at 0.2500 0.2500 0.2500
Volume 73.4 Å³ per formula unit, formation energy -3.37 eV per formula unit
Same arrangement of atoms: LiHfAu2, HoErAg2, DyLuAg2, Er2PtAg

---

## Relaxed crystal structures (±0.05 eV/atom)

### ZrPdSb
Space group Pnma (No. 62), 12 atoms in the conventional cell
Cell: a = 6.768 Å, b = 4.300 Å, c = 7.891 Å
Zr ×4 at 0.4835 0.7500 0.6967; neighbours 6 Sb at 2.93–3.65 Å, 6 Pd at 3.07–3.20 Å, 6 Zr at 3.49–4.30 Å
Sb ×4 at 0.7333 0.7500 0.1061; neighbours 4 Pd at 2.61–2.71 Å, 6 Zr at 2.93–3.65 Å
Pd ×4 at 0.3351 0.7500 0.0730; neighbours 4 Sb at 2.61–2.71 Å, 6 Zr at 3.07–3.20 Å, 2 Pd at 3.31 Å
Volume 57.4 Å³ per formula unit, formation energy -0.895 eV/atom

### Zr2PdSb3
Space group P-4m2 (No. 115), 6 atoms in the conventional cell
Cell: a = 3.904 Å, c = 8.580 Å
Zr ×2 at 0.0000 0.5000 0.2390; neighbours 7 Sb at 2.95–3.06 Å, 2 Pd at 2.97 Å, 4 Zr at 3.90 Å
Sb ×2 at 0.0000 0.5000 0.8820; neighbours 5 Zr at 2.95–3.06 Å
Sb ×1 at 0.5000 0.5000 0.5000; neighbours 4 Pd at 2.76 Å, 4 Zr at 2.97 Å
Pd ×1 at 0.0000 0.0000 0.5000; neighbours 4 Sb at 2.76 Å, 4 Zr at 2.97 Å
Volume 130.8 Å³ per formula unit, formation energy -0.728 eV/atom